Crystal structures (calculated, from a machine-learned potential, ±6 kJ/mol per atom)

SrC4N6
Space group C2/c (No. 15), 44 atoms in the conventional cell
Cell: a = 12.753 Å, b = 6.206 Å, c = 8.094 Å, β = 101.15 °
Sr ×4 at 0.5000 0.5942 0.7500; neighbours 8 N at 2.62–2.75 Å
C ×8 at 0.5884 0.1127 0.9101; neighbours 2 N at 1.17–1.30 Å
C ×8 at 0.7243 0.0359 0.3104; neighbours 2 N at 1.16–1.32 Å
N ×8 at 0.9565 0.7535 0.5365; neighbours 1 C at 1.17 Å, 2 Sr at 2.66–2.72 Å
N ×8 at 0.6286 0.0541 0.3473; neighbours 2 C at 1.30 Å, 1 Sr at 2.75 Å
N ×8 at 0.8078 0.0343 0.2722; neighbours 1 C at 1.16 Å, 1 Sr at 2.62 Å
Volume 157.1 Å³ per formula unit, formation energy -75 kJ/mol

MoSi2
Space group I4/mmm (No. 139), 6 atoms in the conventional cell
Cell: a = 3.195 Å, c = 7.828 Å
Si ×4 at 0.5000 0.5000 0.1647; neighbours 5 Si at 2.58–2.62 Å, 5 Mo at 2.60–2.63 Å
Mo ×2 at 0.0000 0.0000 0.0000; neighbours 10 Si at 2.60–2.63 Å, 4 Mo at 3.19 Å
Volume 39.9 Å³ per formula unit, formation energy -133 kJ/mol
Same arrangement of atoms: TbAu2, ErAu2, YAu2, WGe2

SrMg6V
Space group Pm (No. 6), 8 atoms in the conventional cell
Cell: a = 6.428 Å, b = 5.109 Å, c = 6.437 Å, β = 110.58 °
Sr ×1 at 0.3760 0.0000 0.1228; neighbours 12 Mg at 3.22–3.72 Å, 2 V at 3.53 Å
Mg ×1 at 0.1128 0.5000 0.8183; neighbours 7 Mg at 3.07–3.40 Å, 2 V at 3.08–3.37 Å, 2 Sr at 3.30 Å
Mg ×1 at 0.6790 0.5000 0.3886; neighbours 7 Mg at 3.07–3.40 Å, 2 V at 3.08–3.36 Å, 2 Sr at 3.30 Å
Mg ×1 at 0.6349 0.5000 0.8703; neighbours 10 Mg at 3.21–3.35 Å, 1 V at 3.63 Å, 2 Sr at 3.72 Å
Mg ×1 at 0.3173 0.0000 0.6000; neighbours 2 V at 3.01 Å, 7 Mg at 3.06–3.40 Å, 2 Sr at 3.22–3.25 Å
Mg ×1 at 0.8993 0.0000 0.1839; neighbours 2 V at 3.00 Å, 7 Mg at 3.06–3.40 Å, 2 Sr at 3.22–3.25 Å
Mg ×1 at 0.8362 0.0000 0.6642; neighbours 10 Mg at 3.07–3.34 Å, 2 Sr at 3.68 Å
V ×1 at 0.1447 0.5000 0.3519; neighbours 9 Mg at 3.00–3.63 Å, 2 Sr at 3.53 Å
Volume 197.9 Å³ per formula unit, formation energy 197 kJ/mol

Th6Cd23
Space group Fm-3m (No. 225), 116 atoms in the conventional cell
Cell: a = 13.890 Å
Th ×24 at 0.5000 0.0000 0.6956; neighbours 13 Cd at 3.33–4.23 Å, 4 Th at 3.84 Å
Cd ×4 at 0.0000 0.0000 0.5000; neighbours 8 Cd at 2.88 Å, 6 Th at 4.23 Å
Cd ×24 at 0.7500 0.7500 0.5000; neighbours 8 Cd at 2.84–3.05 Å, 4 Th at 3.55 Å
Cd ×32 at 0.1199 0.6199 0.8801; neighbours 10 Cd at 2.88–3.33 Å, 3 Th at 3.48 Å
Cd ×32 at 0.3314 0.8314 0.6686; neighbours 9 Cd at 2.84–3.20 Å, 3 Th at 3.33 Å
Volume 670.0 Å³ per formula unit, formation energy -503 kJ/mol
Same arrangement of atoms: Tb6Fe23, Y6Mn23, Lu6Cu23, Ho6Mn23

Na2MnPO4F
Space group P2_1/c (No. 14), 72 atoms in the conventional cell
Cell: a = 13.605 Å, b = 5.273 Å, c = 13.698 Å, β = 120.04 °
Na ×4 at 0.5798 0.2354 0.1670; neighbours 2 F at 2.24–2.44 Å, 5 O at 2.37–3.03 Å
Na ×4 at 0.3355 0.2356 0.6720; neighbours 5 O at 2.32–2.95 Å, 2 F at 2.32–2.38 Å
Na ×4 at 0.1654 0.7606 0.8362; neighbours 2 F at 2.31–2.41 Å, 5 O at 2.31–2.91 Å
Na ×4 at 0.0802 0.2379 0.4127; neighbours 2 F at 2.29–2.40 Å, 5 O at 2.36–2.96 Å
Mn ×4 at 0.0761 0.2282 0.6768; neighbours 4 O at 2.13–2.16 Å, 2 F at 2.14–2.29 Å
Mn ×4 at 0.4238 0.7706 0.1008; neighbours 4 O at 2.14–2.16 Å, 2 F at 2.16–2.27 Å
P ×4 at 0.1622 0.7866 0.0846; neighbours 4 O at 1.53–1.55 Å
P ×4 at 0.6622 0.7840 0.5766; neighbours 4 O at 1.53–1.55 Å
O ×4 at 0.6496 0.0750 0.5570; neighbours 1 P at 1.55 Å, 1 Mn at 2.14 Å, 2 Na at 2.37–2.40 Å
O ×4 at 0.1126 0.6496 0.1489; neighbours 1 P at 1.53 Å, 1 Mn at 2.13 Å, 2 Na at 2.34–2.36 Å
O ×4 at 0.9025 0.2887 0.0404; neighbours 1 P at 1.54 Å, 1 Mn at 2.16 Å, 3 Na at 2.31–2.96 Å
O ×4 at 0.7118 0.2841 0.8638; neighbours 1 P at 1.54 Å, 1 Mn at 2.15 Å, 3 Na at 2.38–2.95 Å
O ×4 at 0.5968 0.7010 0.6356; neighbours 1 P at 1.54 Å, 1 Mn at 2.16 Å, 3 Na at 2.32–3.03 Å
O ×4 at 0.1521 0.4227 0.5953; neighbours 1 P at 1.55 Å, 1 Mn at 2.13 Å, 2 Na at 2.38 Å
O ×4 at 0.6152 0.8507 0.9625; neighbours 1 P at 1.53 Å, 1 Mn at 2.14 Å, 2 Na at 2.33–2.38 Å
O ×4 at 0.7885 0.7181 0.6508; neighbours 1 P at 1.54 Å, 1 Mn at 2.15 Å, 3 Na at 2.36–2.91 Å
F ×4 at 0.9922 0.4967 0.2585; neighbours 2 Mn at 2.14–2.29 Å, 4 Na at 2.29–2.41 Å
F ×4 at 0.5013 0.0006 0.7372; neighbours 2 Mn at 2.16–2.27 Å, 4 Na at 2.24–2.44 Å
Volume 106.3 Å³ per formula unit, formation energy -2300 kJ/mol

NiS2O12
Space group P1 (No. 1), 15 atoms in the conventional cell
Cell: a = 4.980 Å, b = 6.507 Å, c = 7.775 Å, α = 112.70 °, β = 103.17 °, γ = 98.82 °
Ni ×1 at 0.9859 0.0128 0.9893; neighbours 6 O at 1.98–2.21 Å
S ×1 at 0.4492 0.1127 0.7839; neighbours 4 O at 1.42–1.51 Å
S ×1 at 0.5229 0.8756 0.1890; neighbours 4 O at 1.46–1.48 Å
O ×1 at 0.3684 0.3050 0.7391; neighbours 1 S at 1.51 Å
O ×1 at 0.5619 0.6841 0.2414; neighbours 1 S at 1.48 Å
O ×1 at 0.7614 0.1664 0.8577; neighbours 1 S at 1.46 Å, 1 Ni at 1.98 Å
O ×1 at 0.2215 0.8745 0.1349; neighbours 1 S at 1.46 Å, 1 Ni at 1.99 Å
O ×1 at 0.3138 0.8891 0.6266; neighbours 1 S at 1.42 Å
O ×1 at 0.6950 0.0666 0.3820; neighbours 1 S at 1.48 Å
O ×1 at 0.2814 0.3910 0.3996; neighbours 1 O at 1.20 Å
O ×1 at 0.8414 0.7011 0.7169; neighbours 1 O at 1.20 Å, 1 Ni at 2.16 Å
O ×1 at 0.3337 0.1687 0.9539; neighbours 1 S at 1.50 Å, 1 Ni at 2.00 Å
O ×1 at 0.6365 0.8706 0.0310; neighbours 1 S at 1.46 Å, 1 Ni at 2.00 Å
O ×1 at 0.0830 0.3412 0.2558; neighbours 1 O at 1.20 Å, 1 Ni at 2.21 Å
O ×1 at 0.9438 0.5408 0.6988; neighbours 1 O at 1.20 Å
Volume 218.0 Å³ per formula unit, formation energy -1074 kJ/mol

LiMg5
Space group Amm2 (No. 38), 12 atoms in the conventional cell
Cell: a = 5.095 Å, b = 3.168 Å, c = 16.431 Å
Li ×2 at 0.0000 0.5000 0.7223; neighbours 10 Mg at 3.11–3.14 Å, 2 Li at 3.17 Å
Mg ×2 at 0.5000 0.5000 0.5003; neighbours 12 Mg at 3.14–3.20 Å
Mg ×2 at 0.5000 0.0000 0.6682; neighbours 8 Mg at 3.11–3.18 Å, 4 Li at 3.13 Å
Mg ×2 at 0.5000 0.5000 0.8314; neighbours 10 Mg at 3.11–3.20 Å, 2 Li at 3.11 Å
Mg ×2 at 0.0000 0.0000 0.8872; neighbours 10 Mg at 3.14–3.21 Å, 2 Li at 3.14 Å
Mg ×2 at 0.0000 0.0000 0.5574; neighbours 10 Mg at 3.13–3.21 Å, 2 Li at 3.14 Å
Volume 132.6 Å³ per formula unit, formation energy -11 kJ/mol

Li4MnFe3O8
Space group P1 (No. 1), 16 atoms in the conventional cell
Cell: a = 4.976 Å, b = 5.521 Å, c = 6.368 Å, α = 91.09 °, β = 90.81 °, γ = 90.74 °
Li ×1 at 0.0095 0.9211 0.6260; neighbours 4 O at 1.94–1.99 Å
Li ×1 at 0.5008 0.5779 0.1205; neighbours 4 O at 1.95–1.98 Å
Li ×1 at 0.0074 0.4197 0.8729; neighbours 4 O at 1.96–2.00 Å
Li ×1 at 0.5062 0.0792 0.3789; neighbours 4 O at 1.97–1.99 Å
Mn ×1 at 0.5055 0.0863 0.8789; neighbours 4 O at 1.87–1.91 Å
Fe ×1 at 0.9993 0.9120 0.1282; neighbours 4 O at 1.87 Å
Fe ×1 at 0.5051 0.5886 0.6219; neighbours 4 O at 1.86–1.88 Å
Fe ×1 at 0.0007 0.4146 0.3713; neighbours 4 O at 1.87 Å
O ×1 at 0.6213 0.9144 0.1151; neighbours 1 Mn at 1.88 Å, 1 Fe at 1.88 Å, 2 Li at 1.95–1.99 Å
O ×1 at 0.6193 0.9108 0.6353; neighbours 1 Fe at 1.86 Å, 1 Mn at 1.91 Å, 2 Li at 1.94–1.97 Å
O ×1 at 0.1062 0.5893 0.1361; neighbours 2 Fe at 1.87 Å, 2 Li at 1.96 Å
O ×1 at 0.1272 0.5778 0.6137; neighbours 2 Fe at 1.87 Å, 2 Li at 1.98 Å
O ×1 at 0.6247 0.4240 0.3802; neighbours 2 Fe at 1.87 Å, 2 Li at 1.97–1.98 Å
O ×1 at 0.6056 0.4128 0.8563; neighbours 1 Fe at 1.86 Å, 1 Mn at 1.87 Å, 2 Li at 1.98–2.00 Å
O ×1 at 0.1078 0.0912 0.3683; neighbours 2 Fe at 1.87 Å, 2 Li at 1.97 Å
O ×1 at 0.1269 0.0803 0.8963; neighbours 1 Fe at 1.87 Å, 1 Mn at 1.89 Å, 2 Li at 1.98 Å
Volume 174.9 Å³ per formula unit, formation energy -3001 kJ/mol